## Lowest-energy products of mixtures of solids, 0 K (calculated, machine-learned potential)

Ce2O3 + 2 MnO2 -> 2 CeO2 + Mn2O3
Formation energies (kcal/mol): Ce2O3 -433; MnO2 -127; CeO2 -264; Mn2O3 -236.
ΔE = 2×(-264) + 1×(-236) − 1×(-433) − 2×(-127) = -77 ± 4 kcal/mol

11 SbF3 + 10 MoF6 -> 10 MoF5 + Sb11F43
Formation energies (kcal/mol): SbF3 -223.06; MoF6 -388.32; MoF5 -336.72; Sb11F43 -3003.54.
ΔE = 10×(-336.72) + 1×(-3003.54) − 11×(-223.06) − 10×(-388.32) ≈ -34 ± 7 kcal/mol

HoBr3 + Co: no products of lower energy found

V2O5 + HgO -> HgV2O6
Formation energies (kcal/mol): V2O5 -375.2; HgO -21.4; HgV2O6 -406.5.
ΔE = 1×(-406.5) − 1×(-375.2) − 1×(-21.4) ≈ -10 ± 3 kcal/mol

Ga2S3 + La2S3 -> 2 LaGaS3
Formation energies (kcal/mol): Ga2S3 -100; La2S3 -287; LaGaS3 -197.
ΔE = 2×(-197) − 1×(-100) − 1×(-287) = -7 ± 5 kcal/mol

SrBr2 + ThBr4: no products of lower energy found